Crystal structure (computed, machine-learned potential, ±1.2 kcal/mol per atom)

VMnSb
Space group P6_3/mmc (No. 194), 6 atoms in the conventional cell
Cell: a = 4.508 Å, c = 5.454 Å
Mn ×2 at 0.6667 0.3333 0.7500
V ×2 at 0.0000 0.0000 0.5000
Sb ×2 at 0.6667 0.3333 0.2500
Volume 48.0 Å³ per formula unit, formation energy -1 kcal/mol
Same arrangement of atoms: NiCuIn, TiPdGa, FeNiSn, TiPtAl


Crystal structures (±0.05 eV/atom)

NaMgSnPS2O12
Space group Cc (No. 9), 216 atoms in the conventional cell
Cell: a = 14.872 Å, b = 8.558 Å, c = 21.969 Å, β = 90.14 °
Na ×4 at 0.9926 0.9817 0.4957; neighbours 6 O at 2.28–2.60 Å
Na ×4 at 0.6562 0.9995 0.1631; neighbours 6 O at 2.28–2.56 Å
Na ×4 at 0.8378 0.4821 0.8296; neighbours 6 O at 2.29–2.62 Å
Mg ×4 at 0.9964 0.9945 0.3552; neighbours 6 O at 1.91–2.10 Å
Mg ×4 at 0.6662 0.9994 0.0222; neighbours 6 O at 1.94–2.13 Å
Mg ×4 at 0.8396 0.4995 0.6887; neighbours 6 O at 1.92–2.15 Å
Sn ×4 at 0.5005 0.5042 0.6471; neighbours 6 O at 1.95–2.08 Å
Sn ×4 at 0.6661 0.0026 0.3142; neighbours 6 O at 1.94–2.08 Å
Sn ×4 at 0.8365 0.4854 0.9814; neighbours 6 O at 1.95–2.08 Å
P ×4 at 0.5014 0.7937 0.7520; neighbours 4 O at 1.48–1.57 Å
P ×4 at 0.8108 0.8568 0.4183; neighbours 4 O at 1.49–1.57 Å
P ×4 at 0.9821 0.3485 0.0851; neighbours 4 O at 1.48–1.57 Å
S ×4 at 0.8519 0.8542 0.7505; neighbours 4 O at 1.43–1.49 Å
S ×4 at 0.6462 0.3522 0.7522; neighbours 4 O at 1.43–1.50 Å
S ×4 at 0.6694 0.2979 0.4190; neighbours 4 O at 1.43–1.49 Å
S ×4 at 0.5187 0.8542 0.4183; neighbours 4 O at 1.43–1.50 Å
S ×4 at 0.8342 0.7892 0.0849; neighbours 4 O at 1.43–1.50 Å
S ×4 at 0.6869 0.3555 0.0858; neighbours 4 O at 1.43–1.50 Å
O ×4 at 0.5130 0.7010 0.6911; neighbours 1 P at 1.57 Å, 1 Sn at 1.95 Å
O ×4 at 0.8941 0.9128 0.6935; neighbours 1 S at 1.49 Å, 1 Sn at 2.04 Å
O ×4 at 0.5955 0.3844 0.6949; neighbours 1 S at 1.49 Å, 1 Sn at 2.03 Å
O ×4 at 0.9996 0.8102 0.3061; neighbours 1 P at 1.48 Å, 1 Mg at 1.91 Å
O ×4 at 0.5983 0.5991 0.3055; neighbours 1 S at 1.43 Å, 1 Mg at 2.07 Å
O ×4 at 0.9045 0.1100 0.3035; neighbours 1 S at 1.43 Å, 1 Mg at 2.03 Å
O ×4 at 0.6798 0.2075 0.3613; neighbours 1 S at 1.49 Å, 1 Sn at 2.05 Å
O ×4 at 0.5576 0.9226 0.3615; neighbours 1 S at 1.49 Å, 1 Sn at 2.04 Å
O ×4 at 0.7568 0.8842 0.3581; neighbours 1 P at 1.56 Å, 1 Sn at 1.94 Å
O ×4 at 0.6597 0.8019 0.9710; neighbours 1 S at 1.43 Å, 1 Mg at 2.03 Å
O ×4 at 0.7607 0.0900 0.9731; neighbours 1 P at 1.49 Å, 1 Mg at 1.94 Å
O ×4 at 0.5671 0.1004 0.9719; neighbours 1 S at 1.43 Å, 1 Mg at 2.03 Å
O ×4 at 0.8477 0.6901 0.0298; neighbours 1 S at 1.49 Å, 1 Sn at 2.06 Å
O ×4 at 0.7244 0.4220 0.0282; neighbours 1 S at 1.50 Å, 1 Sn at 2.03 Å
O ×4 at 0.9293 0.3661 0.0237; neighbours 1 P at 1.57 Å, 1 Sn at 1.95 Å
O ×4 at 0.8340 0.3001 0.6401; neighbours 1 S at 1.43 Å, 1 Mg at 2.01 Å
O ×4 at 0.9276 0.5999 0.6379; neighbours 1 P at 1.48 Å, 1 Mg at 1.92 Å
O ×4 at 0.7319 0.5837 0.6385; neighbours 1 S at 1.43 Å, 1 Mg at 2.07 Å
O ×4 at 0.9138 0.1037 0.5835; neighbours 1 S at 1.50 Å, 1 Sn at 2.08 Å, 1 Na at 2.49 Å
O ×4 at 0.9971 0.8330 0.5868; neighbours 1 P at 1.57 Å, 1 Sn at 1.98 Å, 1 Na at 2.37 Å
O ×4 at 0.5918 0.5890 0.5837; neighbours 1 S at 1.49 Å, 1 Sn at 2.08 Å, 1 Na at 2.60 Å
O ×4 at 0.5945 0.4050 0.4143; neighbours 1 S at 1.45 Å, 1 Mg at 2.10 Å, 1 Na at 2.44 Å
O ×4 at 0.5122 0.6866 0.4132; neighbours 1 S at 1.44 Å, 1 Mg at 2.09 Å, 1 Na at 2.54 Å
O ×4 at 0.9030 0.9273 0.4140; neighbours 1 P at 1.50 Å, 1 Mg at 1.98 Å, 1 Na at 2.28 Å
O ×4 at 0.5896 0.1050 0.2524; neighbours 1 P at 1.57 Å, 1 Sn at 1.97 Å, 1 Na at 2.38 Å
O ×4 at 0.6541 0.8220 0.2511; neighbours 1 S at 1.50 Å, 1 Sn at 2.08 Å, 1 Na at 2.46 Å
O ×4 at 0.7641 0.0614 0.2510; neighbours 1 S at 1.49 Å, 1 Sn at 2.08 Å, 1 Na at 2.56 Å
O ×4 at 0.7530 0.8804 0.0796; neighbours 1 S at 1.44 Å, 1 Mg at 2.07 Å, 1 Na at 2.55 Å
O ×4 at 0.6882 0.1866 0.0842; neighbours 1 S at 1.45 Å, 1 Mg at 2.13 Å, 1 Na at 2.41 Å
O ×4 at 0.5718 0.9286 0.0808; neighbours 1 P at 1.50 Å, 1 Mg at 2.00 Å, 1 Na at 2.28 Å
O ×4 at 0.7552 0.6122 0.9220; neighbours 1 S at 1.49 Å, 1 Sn at 2.08 Å, 1 Na at 2.62 Å
O ×4 at 0.8185 0.3263 0.9174; neighbours 1 P at 1.57 Å, 1 Sn at 1.98 Å, 1 Na at 2.36 Å
O ×4 at 0.9261 0.5773 0.9187; neighbours 1 S at 1.50 Å, 1 Sn at 2.07 Å, 1 Na at 2.49 Å
O ×4 at 0.9213 0.3999 0.7484; neighbours 1 P at 1.50 Å, 1 Mg at 1.98 Å, 1 Na at 2.29 Å
O ×4 at 0.8348 0.6883 0.7466; neighbours 1 S at 1.44 Å, 1 Mg at 2.06 Å, 1 Na at 2.54 Å
O ×4 at 0.7347 0.4216 0.7489; neighbours 1 S at 1.45 Å, 1 Mg at 2.15 Å, 1 Na at 2.40 Å
Volume 233.0 Å³ per formula unit, formation energy -2.121 eV/atom

Cs2Cu3P4O14
Space group P2_1/c (No. 14), 46 atoms in the conventional cell
Cell: a = 7.884 Å, b = 10.734 Å, c = 7.751 Å, β = 103.65 °
Cs ×4 at 0.7542 0.3143 0.4596; neighbours 14 O at 3.02–3.90 Å
Cu ×4 at 0.2177 0.1076 0.7278; neighbours 4 O at 1.92–1.96 Å
Cu ×2 at 0.5000 0.5000 0.0000; neighbours 4 O at 1.93–1.95 Å
P ×4 at 0.1179 0.0496 0.3363; neighbours 4 O at 1.51–1.62 Å
P ×4 at 0.6290 0.6597 0.3479; neighbours 4 O at 1.50–1.62 Å
O ×4 at 0.4879 0.9069 0.7121; neighbours 1 P at 1.52 Å, 1 Cu at 1.95 Å, 3 Cs at 3.14–3.89 Å
O ×4 at 0.3478 0.3984 0.4718; neighbours 1 P at 1.50 Å, 1 Cu at 1.93 Å, 2 Cs at 3.26–3.35 Å
O ×4 at 0.1887 0.3509 0.7136; neighbours 2 P at 1.62 Å, 2 Cs at 3.55–3.90 Å
O ×4 at 0.9246 0.8752 0.5143; neighbours 1 P at 1.51 Å, 1 Cu at 1.96 Å, 1 Cs at 3.22 Å
O ×4 at 0.4028 0.2001 0.6551; neighbours 1 P at 1.53 Å, 1 Cu at 1.96 Å, 2 Cs at 3.19–3.67 Å
O ×4 at 0.7385 0.0460 0.6041; neighbours 1 P at 1.52 Å, 1 Cu at 1.93 Å, 2 Cs at 3.10 Å
O ×4 at 0.9586 0.5052 0.7105; neighbours 1 P at 1.52 Å, 1 Cu at 1.92 Å, 2 Cs at 3.02–3.47 Å
Volume 318.7 Å³ per formula unit, formation energy -2.165 eV/atom

Tm2CuZn
Space group Fm-3m (No. 225), 16 atoms in the conventional cell
Cell: a = 6.900 Å
Tm ×8 at 0.2500 0.2500 0.2500; neighbours 4 Cu at 2.99 Å, 4 Zn at 2.99 Å, 6 Tm at 3.45 Å
Zn ×4 at 0.5000 0.0000 0.5000; neighbours 8 Tm at 2.99 Å
Cu ×4 at 0.5000 0.5000 0.5000; neighbours 8 Tm at 2.99 Å
Volume 82.1 Å³ per formula unit, formation energy -0.302 eV/atom
Same arrangement of atoms: MgAc2Pb, Y2IrNi, NaEu2Sn, Ho2TlIn